Crystal structures (computed, from a machine-learned potential, ±0.05 eV/atom)

### Ti6BSi2
Space group P-62m (No. 189), 9 atoms in the conventional cell
Cell: a = 6.779 Å, c = 3.297 Å
Ti ×3; neighbours 2 B at 2.32 Å, 2 Si at 2.63 Å, 10 Ti at 2.82–3.30 Å
Ti ×3; neighbours 4 Si at 2.65 Å, 1 B at 2.71 Å, 12 Ti at 2.88–3.59 Å
Si ×2; neighbours 9 Ti at 2.63 Å
B ×1; neighbours 9 Ti at 2.32–2.71 Å
Volume 131.2 Å³ per formula unit, formation energy -0.658 eV/atom
Same arrangement of atoms: Y6FeSb2, Zr6PtTe2, Er6MnBi2, Lu6FeBi2

### V10BSi6
Space group P-31m (No. 162), 17 atoms in the conventional cell
Cell: a = 7.130 Å, c = 4.846 Å
V ×6; neighbours 1 B at 2.14 Å, 5 Si at 2.48–2.68 Å, 10 V at 2.95–3.03 Å
V ×2; neighbours 8 V at 2.42–3.01 Å, 6 Si at 2.50 Å
V ×2; neighbours 8 V at 2.42–2.99 Å, 6 Si at 2.49 Å
Si ×6; neighbours 9 V at 2.48–2.68 Å
B ×1; neighbours 6 V at 2.14 Å
Volume 213.4 Å³ per formula unit, formation energy -0.603 eV/atom
Same arrangement of atoms: Al6Zr10O, Ta10Al6B, Nb10Ge6C

### V5BSi3
Space group P6_3/mcm (No. 193), 18 atoms in the conventional cell
Cell: a = 7.184 Å, c = 4.834 Å
V ×4; neighbours 8 V at 2.42–3.01 Å, 6 Si at 2.50 Å
V ×6; neighbours 2 B at 2.15 Å, 5 Si at 2.52–2.66 Å, 10 V at 3.00–3.09 Å
Si ×6; neighbours 9 V at 2.50–2.66 Å
B ×2; neighbours 6 V at 2.15 Å
Volume 108.0 Å³ per formula unit, formation energy -0.612 eV/atom
Same arrangement of atoms: Ce5NiPb3, Al3Hf5N, La5Pb3Sb, Zr5GeSb3